# Crystal structures (computed, machine-learned potential, ±0.04 eV/atom)

### KCu3TiSe4
Space group P-43m (No. 215), 9 atoms in the conventional cell
Cell: a = 6.048 Å
K ×1 at 0.0000 0.0000 0.0000; neighbours 4 Se at 2.89 Å
Ti ×1 at 0.5000 0.5000 0.5000; neighbours 4 Se at 2.35 Å
Cu ×3 at 0.5000 0.0000 0.5000; neighbours 4 Se at 2.54 Å
Se ×4 at 0.7241 0.7241 0.7241; neighbours 1 Ti at 2.35 Å, 3 Cu at 2.54 Å, 1 K at 2.89 Å
Volume 221.3 Å³ per formula unit, formation energy -0.773 eV/atom
Same arrangement of atoms: Cu3PbYSe4, Cu3NiPbSe4, CaCu3VSe4, RbCoCu3Se4

### KCuUSe3
Space group Cmcm (No. 63), 24 atoms in the conventional cell
Cell: a = 4.097 Å, b = 14.323 Å, c = 10.621 Å
K ×4 at 0.0000 0.2466 0.7500; neighbours 8 Se at 3.28–3.71 Å
U ×4 at 0.5000 0.0000 0.5000; neighbours 6 Se at 2.83 Å
Cu ×4 at 0.0000 0.0321 0.2500; neighbours 4 Se at 2.44–2.50 Å
Se ×4 at 0.0000 0.4319 0.2500; neighbours 2 Cu at 2.50 Å, 2 U at 2.83 Å, 2 K at 3.28 Å
Se ×8 at 0.5000 0.3710 0.9389; neighbours 1 Cu at 2.44 Å, 2 U at 2.83 Å, 3 K at 3.38–3.71 Å
Volume 155.8 Å³ per formula unit, formation energy -1.357 eV/atom

### KCu2VSe4
Space group Ama2 (No. 40), 32 atoms in the conventional cell
Cell: a = 7.499 Å, b = 18.453 Å, c = 5.547 Å
K ×4 at 0.2500 0.8165 0.9901; neighbours 9 Se at 3.35–3.79 Å
V ×4 at 0.2500 0.6099 0.2501; neighbours 4 Se at 2.29–2.36 Å
Cu ×4 at 0.5000 0.5000 0.2280; neighbours 4 Se at 2.39 Å
Cu ×4 at 0.7500 0.8899 0.2510; neighbours 4 Se at 2.39 Å
Se ×8 at 0.0045 0.8882 0.5116; neighbours 1 V at 2.32 Å, 2 Cu at 2.39 Å, 2 K at 3.49–3.68 Å
Se ×4 at 0.2500 0.5055 0.4962; neighbours 1 V at 2.36 Å, 3 Cu at 2.39 Å, 1 K at 3.49 Å
Se ×4 at 0.7500 0.7880 0.9834; neighbours 1 V at 2.29 Å, 1 Cu at 2.40 Å, 4 K at 3.35–3.79 Å
Volume 191.9 Å³ per formula unit, formation energy -0.779 eV/atom